# Relaxed crystal structures (calculated, ±0.05 eV/atom)

TlTmS2
Space group R-3m (No. 166), 12 atoms in the conventional cell
Cell: a = 3.948 Å, c = 22.274 Å
Tm ×3 at 0.0000 0.0000 0.0000; neighbours 6 S at 2.71 Å
Tl ×3 at 0.3333 0.6667 0.1667; neighbours 6 S at 3.20 Å
S ×6 at 0.6667 0.3333 0.0657; neighbours 3 Tm at 2.71 Å, 3 Tl at 3.20 Å
Volume 100.2 Å³ per formula unit, formation energy -1.660 eV/atom
Same arrangement of atoms: TlSmS2, TlNdS2

---

Y2FeN3
Space group C2/c (No. 15), 48 atoms in the conventional cell
Cell: a = 5.150 Å, b = 10.520 Å, c = 11.364 Å, β = 94.47 °
Y ×8 at 0.7321 0.2933 0.8519; neighbours 7 N at 2.32–2.83 Å
Y ×8 at 0.7647 0.1057 0.5692; neighbours 7 N at 2.31–2.72 Å
Fe ×8 at 0.7975 0.4952 0.6717; neighbours 4 N at 1.83–1.96 Å, 1 Fe at 2.63 Å
N ×4 at 0.5000 0.1218 0.7500; neighbours 2 Fe at 1.87 Å, 4 Y at 2.41–2.56 Å
N ×8 at 0.8106 0.3151 0.6281; neighbours 1 Fe at 1.96 Å, 5 Y at 2.31–2.83 Å
N ×8 at 0.7363 0.4014 0.0297; neighbours 1 Fe at 1.95 Å, 5 Y at 2.32–2.72 Å
N ×4 at 0.5000 0.4887 0.7500; neighbours 2 Fe at 1.83 Å, 4 Y at 2.60 Å
Volume 76.7 Å³ per formula unit, formation energy -1.180 eV/atom

---

Gd2S3O12
Space group P1 (No. 1), 17 atoms in the conventional cell
Cell: a = 6.177 Å, b = 6.329 Å, c = 7.012 Å, α = 89.12 °, β = 64.15 °, γ = 71.02 °
Gd ×1 at 0.4229 0.3424 0.5606; neighbours 9 O at 2.30–2.52 Å
Gd ×1 at 0.1821 0.1413 0.1615; neighbours 10 O at 2.31–2.68 Å
S ×1 at 0.1880 0.9611 0.6602; neighbours 3 O at 1.50–1.57 Å
S ×1 at 0.4117 0.5415 0.0634; neighbours 3 O at 1.44–1.47 Å, 1 S at 2.23 Å
S ×1 at 0.7651 0.6227 0.9781; neighbours 3 O at 1.44 Å, 1 S at 2.23 Å
O ×1 at 0.3602 0.7185 0.6172; neighbours 1 S at 1.50 Å, 1 Gd at 2.30 Å
O ×1 at 0.3039 0.0544 0.4480; neighbours 1 S at 1.55 Å, 2 Gd at 2.43 Å
O ×1 at 0.2674 0.0881 0.7954; neighbours 1 S at 1.57 Å, 2 Gd at 2.39 Å
O ×1 at 0.2284 0.7612 0.0850; neighbours 1 S at 1.44 Å, 1 Gd at 2.37 Å
O ×1 at 0.3390 0.4461 0.2657; neighbours 1 S at 1.47 Å, 2 Gd at 2.38–2.66 Å
O ×1 at 0.4359 0.3728 0.9070; neighbours 1 S at 1.47 Å, 2 Gd at 2.48–2.60 Å
O ×1 at 0.6406 0.8646 0.0157; neighbours 1 S at 1.44 Å, 1 Gd at 2.54 Å
O ×1 at 0.8562 0.5235 0.1279; neighbours 1 S at 1.44 Å, 1 Gd at 2.68 Å
O ×1 at 0.9401 0.5286 0.7567; neighbours 1 S at 1.44 Å, 1 Gd at 2.52 Å
O ×1 at 0.8331 0.3035 0.4974; neighbours 1 O at 1.49 Å, 2 Gd at 2.30–2.34 Å
O ×1 at 0.7878 0.1062 0.2563; neighbours 1 O at 1.47 Å, 2 Gd at 2.31–2.36 Å
O ×1 at 0.8395 0.0749 0.4431; neighbours 2 O at 1.47 Å, 2 Gd at 2.34 Å
Volume 230.7 Å³ per formula unit, formation energy -1.899 eV/atom